# Relaxed crystal structures (computed, ±5 kJ/mol per atom)

### CoInFeO4
Space group Imma (No. 74), 28 atoms in the conventional cell
Cell: a = 6.032 Å, b = 6.200 Å, c = 8.665 Å
In ×4; neighbours 6 O at 2.13–2.16 Å
Fe ×4; neighbours 6 O at 2.02–2.05 Å
Co ×4; neighbours 4 O at 1.98–2.02 Å
O ×8; neighbours 1 Co at 2.02 Å, 2 Fe at 2.05 Å, 1 In at 2.16 Å
O ×8; neighbours 1 Co at 1.98 Å, 1 Fe at 2.02 Å, 2 In at 2.13 Å
Volume 81.0 Å³ per formula unit, formation energy -1097 kJ/mol

---

### Fe2CoIr
Space group Imm2 (No. 44), 8 atoms in the conventional cell
Cell: a = 2.882 Å, b = 4.152 Å, c = 8.271 Å
Fe ×2; neighbours 6 Fe at 2.48–2.97 Å, 4 Co at 2.53 Å, 4 Ir at 2.56–2.90 Å
Fe ×2; neighbours 4 Co at 2.46–2.98 Å, 6 Fe at 2.48–2.97 Å, 4 Ir at 2.53 Å
Co ×2; neighbours 8 Fe at 2.46–2.98 Å, 4 Ir at 2.59–2.87 Å, 2 Co at 2.88 Å
Ir ×2; neighbours 8 Fe at 2.53–2.90 Å, 4 Co at 2.59–2.87 Å, 2 Ir at 2.88 Å
Volume 49.5 Å³ per formula unit, formation energy -27 kJ/mol

---

### KCoFeP2O8
Space group P2_1/c (No. 14), 52 atoms in the conventional cell
Cell: a = 5.139 Å, b = 14.414 Å, c = 9.228 Å, β = 105.01 °
K ×4; neighbours 10 O at 2.75–3.43 Å
Fe ×4; neighbours 5 O at 1.90–2.00 Å
Co ×4; neighbours 6 O at 2.01–2.25 Å
P ×4; neighbours 4 O at 1.52–1.55 Å
P ×4; neighbours 4 O at 1.52–1.56 Å
O ×4; neighbours 1 P at 1.54 Å, 1 Fe at 1.90 Å, 2 K at 2.75–3.09 Å
O ×4; neighbours 1 P at 1.53 Å, 1 Fe at 1.93 Å, 1 K at 2.82 Å
O ×4; neighbours 1 P at 1.55 Å, 2 Co at 2.04–2.11 Å, 1 K at 2.94 Å
O ×4; neighbours 1 P at 1.52 Å, 1 Co at 2.01 Å, 1 K at 2.84 Å
O ×4; neighbours 1 P at 1.52 Å, 2 Co at 2.07–2.25 Å, 1 K at 3.35 Å
O ×4; neighbours 1 P at 1.56 Å, 1 Fe at 1.93 Å, 1 Co at 2.18 Å, 1 K at 3.43 Å
O ×4; neighbours 1 P at 1.53 Å, 1 Fe at 1.92 Å, 1 K at 2.82 Å
O ×4; neighbours 1 P at 1.52 Å, 1 Fe at 2.00 Å, 2 K at 2.78–3.29 Å
Volume 165.0 Å³ per formula unit, formation energy -2856 kJ/mol